Relaxed crystal structures (calculated, ±5 kJ/mol per atom)

WPd
Space group R-3m (No. 166), 6 atoms in the conventional cell
Cell: a = 2.756 Å, c = 13.705 Å
Pd ×3; neighbours 6 Pd at 2.76 Å, 6 W at 2.78 Å
W ×3; neighbours 6 W at 2.76 Å, 6 Pd at 2.78 Å
Volume 30.1 Å³ per formula unit, formation energy 30 kJ/mol
Same arrangement of atoms: MnIr, RePt, CoPt, TlPb

Y3Pd
Space group Pnma (No. 62), 16 atoms in the conventional cell
Cell: a = 7.018 Å, b = 9.712 Å, c = 6.444 Å
Y ×4; neighbours 3 Pd at 2.85–3.85 Å, 12 Y at 3.55–4.09 Å
Y ×8; neighbours 3 Pd at 2.85–3.42 Å, 11 Y at 3.55–4.09 Å
Pd ×4; neighbours 9 Y at 2.85–3.85 Å
Volume 109.8 Å³ per formula unit, formation energy -181 kJ/mol

YPd
Space group Cmcm (No. 63), 8 atoms in the conventional cell
Cell: a = 3.703 Å, b = 10.428 Å, c = 4.519 Å
Y ×4; neighbours 7 Pd at 2.89–2.97 Å, 10 Y at 3.65–4.52 Å
Pd ×4; neighbours 2 Pd at 2.88 Å, 7 Y at 2.89–2.97 Å
Volume 43.6 Å³ per formula unit, formation energy -179 kJ/mol

Y3Pd2
Space group R-3 (No. 148), 45 atoms in the conventional cell
Cell: a = 8.697 Å, c = 16.448 Å
Y ×3; neighbours 6 Pd at 2.98 Å, 8 Y at 3.39–3.52 Å
Y ×6; neighbours 6 Pd at 2.85–3.07 Å, 10 Y at 3.39–3.95 Å
Y ×18; neighbours 5 Pd at 2.87–3.26 Å, 11 Y at 3.52–4.10 Å
Pd ×18; neighbours 8 Y at 2.85–3.26 Å, 1 Pd at 2.86 Å
Volume 119.7 Å³ per formula unit, formation energy -355 kJ/mol
Same arrangement of atoms: Ce3Rh2, Ho3Ni2, Pr3Pt2, Eu3Pt2